## K2NaEF6 in Fm-3m (No. 225): E = As, Sb and Bi (computed, from a machine-learned potential, ±0.7 kcal/mol per atom)

| compound | a (Å) | volume per formula unit (Å³) | E–F distance (Å) | formation energy from the elements (kcal/mol) |
| --- | --- | --- | --- | --- |
| K2NaAsF6 | 8.467 | 151.8 | 2.03 | -610 |
| K2NaSbF6 | 8.742 | 167.0 | 2.16 | -626 |
| K2NaBiF6 | 8.857 | 173.7 | 2.22 | -623 |

* * *

## K2NaZF6 in Fm-3m (No. 225): Z = Co, Rh and Ir

| compound | a (Å) | volume per formula unit (Å³) | Z–F distance (Å) | energy of formation (kcal/mol) |
| --- | --- | --- | --- | --- |
| K2NaCoF6 | 8.070 | 131.4 | 1.83 | -635 |
| K2NaRhF6 | 8.286 | 142.2 | 1.96 | -599 |
| K2NaIrF6 | 8.349 | 145.5 | 2.00 | -576 |

* * *

## K2NaGCl6 in Fm-3m (No. 225): G = Pr, Eu, Gd, Dy, Er and Lu (±0.03 eV/atom)

| compound | a (Å) | volume per formula unit (Å³) | G–Cl distance (Å) | energy of formation (eV/atom) |
| --- | --- | --- | --- | --- |
| K2NaPrCl6 | 10.695 | 305.9 | 2.69 | -2.341 |
| K2NaEuCl6 | 10.576 | 295.8 | 2.64 | -2.262 |
| K2NaGdCl6 | 10.567 | 295.0 | 2.63 | -2.357 |
| K2NaDyCl6 | 10.509 | 290.2 | 2.60 | -2.378 |
| K2NaErCl6 | 10.465 | 286.6 | 2.58 | -2.389 |
| K2NaLuCl6 | 10.399 | 281.2 | 2.55 | -2.379 |

* * *

## K2NaBiJ6 in Fm-3m (No. 225): J = Cl, Br and I (±0.7 kcal/mol per atom)

K2NaBiCl6: a 10.624 Å; shortest distance from J 2.65 Å; formation energy from the elements −392 kcal/mol. K2NaBiBr6: a 11.209 Å; shortest distance from J 2.80 Å; formation energy from the elements −318 kcal/mol. K2NaBiI6: a 12.091 Å; shortest distance from J 3.02 Å; formation energy from the elements −238 kcal/mol.